Relaxed crystal structures (calculated, from a machine-learned potential, ±0.03 eV per atom)

Sr2YTaO6
Space group P2_1/c (No. 14), 20 atoms in the conventional cell
Cell: a = 5.785 Å, b = 5.860 Å, c = 10.030 Å, β = 125.04 °
Sr ×4 at 0.2421 0.5364 0.2504; neighbours 10 O at 2.50–3.33 Å
Y ×2 at 0.5000 0.0000 0.5000; neighbours 6 O at 2.23 Å
Ta ×2 at 0.0000 0.5000 0.5000; neighbours 6 O at 1.99 Å
O ×4 at 0.8505 0.2747 0.0449; neighbours 1 Ta at 2.00 Å, 1 Y at 2.24 Å, 3 Sr at 2.52–2.91 Å
O ×4 at 0.7670 0.8029 0.0411; neighbours 1 Ta at 1.99 Å, 1 Y at 2.23 Å, 3 Sr at 2.53–2.91 Å
O ×4 at 0.3157 0.9760 0.2348; neighbours 1 Ta at 1.99 Å, 1 Y at 2.23 Å, 4 Sr at 2.50–3.33 Å
Volume 139.2 Å³ per formula unit, formation energy -35.37 eV per formula unit

SrTbO3
Space group Pnma (No. 62), 20 atoms in the conventional cell
Cell: a = 5.958 Å, b = 8.336 Å, c = 5.867 Å
Sr ×4 at 0.5390 0.2500 0.4904; neighbours 8 O at 2.50–2.96 Å
Tb ×4 at 0.5000 0.0000 0.0000; neighbours 6 O at 2.15 Å
O ×8 at 0.7080 0.5474 0.7074; neighbours 2 Tb at 2.15 Å, 3 Sr at 2.52–2.96 Å
O ×4 at 0.9710 0.2500 0.5891; neighbours 2 Tb at 2.16 Å, 2 Sr at 2.50–2.64 Å
Volume 72.8 Å³ per formula unit, formation energy -16.65 eV per formula unit

Sr2TbWO6
Space group Fm-3m (No. 225), 40 atoms in the conventional cell
Cell: a = 8.295 Å
Sr ×8 at 0.7500 0.2500 0.7500; neighbours 12 O at 2.94 Å
Tb ×4 at 0.0000 0.5000 0.5000; neighbours 6 O at 2.20 Å
W ×4 at 0.0000 0.0000 0.5000; neighbours 6 O at 1.95 Å
O ×24 at 0.7651 0.0000 0.5000; neighbours 1 W at 1.95 Å, 1 Tb at 2.20 Å, 4 Sr at 2.94 Å
Volume 142.7 Å³ per formula unit, formation energy -30.37 eV per formula unit
Same arrangement of atoms: Na2CuInBr6, Ba2ZnMoO6, Cs2RbTbCl6, Ba2YUO6

Sr2TbZrO6
Space group Pn-3 (No. 201), 40 atoms in the conventional cell, origin choice 2
Cell: a = 8.298 Å
Sr ×2 at 0.2500 0.2500 0.2500; neighbours 12 O at 2.93 Å
Sr ×6 at 0.7500 0.7500 0.2500; neighbours 12 O at 2.53–3.34 Å
Tb ×4 at 0.5000 0.5000 0.5000; neighbours 6 O at 2.14 Å
Zr ×4 at 0.0000 0.0000 0.0000; neighbours 6 O at 2.09 Å
O ×24 at 0.9681 0.0377 0.2467; neighbours 1 Zr at 2.09 Å, 1 Tb at 2.14 Å, 4 Sr at 2.53–3.34 Å
Volume 142.8 Å³ per formula unit, formation energy -34.73 eV per formula unit
Same arrangement of atoms: Ba2LaNbO6, Sr2DyNbO6, Sr2InBiO6, Ba2CeZrO6

SrTcO3
Space group Pnma (No. 62), 20 atoms in the conventional cell
Cell: a = 5.557 Å, b = 7.877 Å, c = 5.589 Å
Sr ×4 at 0.9804 0.2500 0.0029; neighbours 12 O at 2.51–3.16 Å
Tc ×4 at 0.0000 0.0000 0.5000; neighbours 6 O at 1.99 Å
O ×4 at 0.5053 0.2500 0.9451; neighbours 2 Tc at 1.99 Å, 4 Sr at 2.51–3.09 Å
O ×8 at 0.2231 0.0285 0.2233; neighbours 2 Tc at 1.99 Å, 4 Sr at 2.53–3.16 Å
Volume 61.2 Å³ per formula unit, formation energy -11.69 eV per formula unit

SrTcO3
Space group Imma (No. 74), 20 atoms in the conventional cell
Cell: a = 5.548 Å, b = 7.842 Å, c = 5.623 Å
Sr ×4 at 0.0000 0.2500 0.0036; neighbours 12 O at 2.49–3.13 Å
Tc ×4 at 0.5000 0.5000 0.0000; neighbours 6 O at 1.99 Å
O ×4 at 0.5000 0.7500 0.0606; neighbours 2 Tc at 1.99 Å, 4 Sr at 2.49–3.13 Å
O ×8 at 0.2500 0.4678 0.2500; neighbours 2 Tc at 1.99 Å, 4 Sr at 2.60–2.98 Å
Volume 61.2 Å³ per formula unit, formation energy -11.68 eV per formula unit

Sr2TcO4
Space group I4/mmm (No. 139), 14 atoms in the conventional cell
Cell: a = 3.920 Å, c = 12.584 Å
Sr ×4 at 0.0000 0.0000 0.6457; neighbours 9 O at 2.42–2.78 Å
Tc ×2 at 0.0000 0.0000 0.0000; neighbours 6 O at 1.96–2.04 Å
O ×4 at 0.5000 0.0000 0.0000; neighbours 2 Tc at 1.96 Å, 4 Sr at 2.68 Å
O ×4 at 0.0000 0.0000 0.8381; neighbours 1 Tc at 2.04 Å, 5 Sr at 2.42–2.78 Å
Volume 96.7 Å³ per formula unit, formation energy -18.10 eV per formula unit
Same arrangement of atoms: Sr2IrO4, Cs2AgF4, Cs2TmH4, Ca2SiO4

SrTeO3
Space group C2 (No. 5), 120 atoms in the conventional cell
Cell: a = 27.945 Å, b = 5.879 Å, c = 15.164 Å, β = 121.98 °
Sr ×4 at 0.1229 0.0847 0.6068; neighbours 8 O at 2.42–2.82 Å
Sr ×4 at 0.2531 0.0321 0.8890; neighbours 7 O at 2.44–2.79 Å
Sr ×2 at 0.5000 0.5980 0.0000; neighbours 6 O at 2.47–2.53 Å
Sr ×4 at 0.3733 0.0689 0.8434; neighbours 8 O at 2.53–2.78 Å
Sr ×4 at 0.1229 0.5584 0.4171; neighbours 7 O at 2.42–2.91 Å
Sr ×4 at 0.2555 0.5411 0.7192; neighbours 10 O at 2.52–3.29 Å
Sr ×2 at 0.0000 0.6067 0.5000; neighbours 8 O at 2.47–2.87 Å
Te ×4 at 0.9787 0.5712 0.1489; neighbours 3 O at 1.84–1.88 Å
Te ×4 at 0.2377 0.0501 0.5816; neighbours 3 O at 1.86–1.88 Å
Te ×4 at 0.9934 0.0715 0.6510; neighbours 3 O at 1.84–1.87 Å
Te ×4 at 0.8529 0.5395 0.2171; neighbours 3 O at 1.84–1.86 Å
Te ×4 at 0.6486 0.5843 0.0010; neighbours 3 O at 1.85 Å
Te ×4 at 0.8868 0.0591 0.7222; neighbours 3 O at 1.85–1.86 Å
O ×4 at 0.5966 0.5039 0.1444; neighbours 1 Te at 1.85 Å, 2 Sr at 2.48–2.67 Å
O ×4 at 0.3301 0.3027 0.9343; neighbours 1 Te at 1.85 Å, 3 Sr at 2.46–3.12 Å
O ×4 at 0.6790 0.7659 0.1190; neighbours 1 Te at 1.86 Å, 3 Sr at 2.51–2.55 Å
O ×4 at 0.9156 0.4570 0.3417; neighbours 1 Te at 1.84 Å, 2 Sr at 2.47–2.73 Å
O ×4 at 0.0608 0.8471 0.4248; neighbours 1 Te at 1.87 Å, 3 Sr at 2.47–2.87 Å
O ×4 at 0.7919 0.1505 0.0173; neighbours 1 Te at 1.87 Å, 2 Sr at 2.44–2.79 Å
O ×4 at 0.6676 0.7850 0.3170; neighbours 1 Te at 1.86 Å, 3 Sr at 2.66–2.91 Å
O ×4 at 0.9562 0.9621 0.3819; neighbours 1 Te at 1.84 Å, 2 Sr at 2.42–2.60 Å
O ×4 at 0.9526 0.3096 0.5596; neighbours 1 Te at 1.87 Å, 3 Sr at 2.62–2.74 Å
O ×4 at 0.8076 0.8036 0.4302; neighbours 1 Te at 1.87 Å, 3 Sr at 2.53–2.82 Å
O ×4 at 0.9490 0.4272 0.0217; neighbours 1 Te at 1.85 Å, 2 Sr at 2.53 Å
O ×4 at 0.9451 0.4877 0.7851; neighbours 1 Te at 1.88 Å, 2 Sr at 2.63–2.65 Å
O ×4 at 0.8162 0.2807 0.4536; neighbours 1 Te at 1.88 Å, 3 Sr at 2.42–2.77 Å
O ×4 at 0.1936 0.3336 0.7706; neighbours 1 Te at 1.86 Å, 3 Sr at 2.44–2.65 Å
O ×4 at 0.8244 0.7922 0.2478; neighbours 1 Te at 1.86 Å, 3 Sr at 2.49–2.93 Å
O ×4 at 0.7328 0.0985 0.2775; neighbours 1 Te at 1.86 Å, 4 Sr at 2.53–3.29 Å
O ×4 at 0.9812 0.8688 0.1150; neighbours 1 Te at 1.84 Å, 1 Sr at 2.47 Å
O ×4 at 0.1629 0.8155 0.3382; neighbours 1 Te at 1.86 Å, 3 Sr at 2.53–3.13 Å
Volume 88.0 Å³ per formula unit, formation energy -10.95 eV per formula unit


Relaxed crystal structures (±0.7 kcal/mol per atom)

SrTeO3
Space group P2_1/c (No. 14), 20 atoms in the conventional cell
Cell: a = 6.729 Å, b = 7.193 Å, c = 8.617 Å, β = 126.44 °
Sr ×4 at 0.8613 0.6295 0.1316; neighbours 7 O at 2.51–2.77 Å
Te ×4 at 0.3734 0.8295 0.1040; neighbours 3 O at 1.85–1.87 Å
O ×4 at 0.0873 0.8159 0.4787; neighbours 1 Te at 1.87 Å, 3 Sr at 2.55–2.77 Å
O ×4 at 0.3958 0.9094 0.3193; neighbours 1 Te at 1.86 Å, 2 Sr at 2.56–2.67 Å
O ×4 at 0.2263 0.0290 0.9361; neighbours 1 Te at 1.85 Å, 2 Sr at 2.51–2.56 Å
Volume 83.9 Å³ per formula unit, formation energy -253 kcal/mol

---

SrTeO3
Space group P1 (No. 1), 30 atoms in the conventional cell
Cell: a = 5.790 Å, b = 9.107 Å, c = 11.985 Å, α = 110.90 °, β = 90.04 °, γ = 92.73 °
Sr ×1 at 0.9441 0.5588 0.1222; neighbours 7 O at 2.40–2.86 Å
Sr ×1 at 0.5719 0.2273 0.5446; neighbours 6 O at 2.48–2.64 Å
Sr ×1 at 0.4648 0.2268 0.0344; neighbours 8 O at 2.49–3.08 Å
Sr ×1 at 0.4880 0.9077 0.2038; neighbours 7 O at 2.43–2.80 Å
Sr ×1 at 0.9897 0.2463 0.2831; neighbours 7 O at 2.47–2.70 Å
Sr ×1 at 0.9747 0.2409 0.7977; neighbours 7 O at 2.39–2.95 Å
Te ×1 at 0.9166 0.5664 0.6235; neighbours 3 O at 1.82–1.87 Å
Te ×1 at 0.5097 0.5348 0.9028; neighbours 3 O at 1.85 Å
Te ×1 at 0.5028 0.5358 0.3266; neighbours 3 O at 1.84–1.88 Å
Te ×1 at 0.9707 0.9809 0.9973; neighbours 3 O at 1.85–1.88 Å
Te ×1 at 0.4980 0.9682 0.6895; neighbours 3 O at 1.84–1.90 Å
Te ×1 at 0.0275 0.9504 0.4006; neighbours 3 O at 1.85–1.89 Å
O ×1 at 0.6009 0.7085 0.2907; neighbours 1 Te at 1.84 Å, 2 Sr at 2.50–2.86 Å
O ×1 at 0.7539 0.0347 0.6211; neighbours 1 Te at 1.87 Å, 2 Sr at 2.52–2.56 Å
O ×1 at 0.7815 0.0554 0.3684; neighbours 1 Te at 1.87 Å, 3 Sr at 2.49–2.57 Å
O ×1 at 0.6082 0.0363 0.8450; neighbours 1 Te at 1.84 Å, 2 Sr at 2.49–2.95 Å
O ×1 at 0.3373 0.1474 0.6944; neighbours 1 Te at 1.90 Å, 2 Sr at 2.47–2.54 Å
O ×1 at 0.7409 0.0652 0.1061; neighbours 1 Te at 1.86 Å, 3 Sr at 2.56 Å
O ×1 at 0.2514 0.1071 0.3989; neighbours 1 Te at 1.89 Å, 3 Sr at 2.48–2.80 Å
O ×1 at 0.2109 0.0330 0.1119; neighbours 1 Te at 1.88 Å, 3 Sr at 2.48–2.66 Å
O ×1 at 0.7032 0.3994 0.2224; neighbours 1 Te at 1.87 Å, 3 Sr at 2.48–2.59 Å
O ×1 at 0.6907 0.3954 0.9419; neighbours 1 Te at 1.86 Å, 3 Sr at 2.48–2.56 Å
O ×1 at 0.6329 0.7068 0.0278; neighbours 1 Te at 1.85 Å, 2 Sr at 2.43–2.77 Å
O ×1 at 0.0890 0.8161 0.2482; neighbours 1 Te at 1.85 Å, 2 Sr at 2.40–2.54 Å
O ×1 at 0.8297 0.4220 0.4719; neighbours 1 Te at 1.87 Å, 2 Sr at 2.47–2.64 Å
O ×1 at 0.0546 0.1574 0.9613; neighbours 1 Te at 1.85 Å, 2 Sr at 2.39–2.50 Å
O ×1 at 0.8511 0.4221 0.6995; neighbours 1 Te at 1.87 Å, 2 Sr at 2.47–2.56 Å
O ×1 at 0.2424 0.4459 0.2278; neighbours 1 Te at 1.88 Å, 3 Sr at 2.55–2.82 Å
O ×1 at 0.2349 0.4785 0.9618; neighbours 1 Te at 1.86 Å, 3 Sr at 2.49–3.08 Å
O ×1 at 0.6624 0.6845 0.6591; neighbours 1 Te at 1.82 Å
Volume 98.3 Å³ per formula unit, formation energy -248 kcal/mol